# Relaxed crystal structures (calculated, ±0.03 eV/atom)

### MgCr2Fe2O8
Space group Cm (No. 8), 26 atoms in the conventional cell
Cell: a = 9.919 Å, b = 5.197 Å, c = 7.057 Å, β = 130.23 °
Mg ×2 at 0.3124 0.5000 0.3223; neighbours 5 O at 2.08–2.09 Å
Cr ×2 at 0.5325 0.0000 0.7191; neighbours 5 O at 1.84–1.98 Å
Cr ×2 at 0.4978 0.0000 0.2735; neighbours 5 O at 1.56–1.89 Å
Fe ×2 at 0.9456 0.0000 0.9577; neighbours 5 O at 1.90–2.05 Å
Fe ×2 at 0.6911 0.5000 0.5282; neighbours 6 O at 1.97–2.10 Å
O ×4 at 0.3926 0.2401 0.7280; neighbours 1 Cr at 1.90 Å, 2 Fe at 1.90–1.97 Å
O ×4 at 0.6180 0.2497 0.2413; neighbours 1 Cr at 1.87 Å, 2 Fe at 2.05–2.10 Å, 1 Mg at 2.08 Å
O ×2 at 0.7693 0.0000 0.9902; neighbours 1 Cr at 1.84 Å, 1 Fe at 1.91 Å, 1 Mg at 2.09 Å
O ×4 at 0.5231 0.2420 0.4938; neighbours 2 Cr at 1.89–1.98 Å, 1 Fe at 2.03 Å, 1 Mg at 2.09 Å
O ×2 at 0.2994 0.0000 0.0324; neighbours 1 Cr at 1.56 Å
Volume 138.9 Å³ per formula unit, formation energy −1.934 eV/atom

---

### MgCrFeO4
Space group Imma (No. 74), 28 atoms in the conventional cell
Cell: a = 5.907 Å, b = 5.917 Å, c = 8.367 Å
Mg ×4 at 0.5000 0.2500 0.3762; neighbours 4 O at 1.96 Å
Cr ×4 at 0.2500 0.2500 0.7500; neighbours 6 O at 1.99 Å
Fe ×4 at 0.5000 0.5000 0.0000; neighbours 6 O at 2.01 Å
O ×8 at 0.0000 0.4768 0.7412; neighbours 1 Mg at 1.97 Å, 2 Cr at 2.00 Å, 1 Fe at 2.02 Å
O ×8 at 0.7696 0.2500 0.5124; neighbours 1 Mg at 1.96 Å, 1 Cr at 1.99 Å, 2 Fe at 2.01 Å
Volume 73.1 Å³ per formula unit, formation energy −2.368 eV/atom

---

### MgCr2Fe2O6
Space group R3 (No. 146), 33 atoms in the conventional cell
Cell: a = 5.107 Å, c = 14.521 Å
Mg ×3 at 0.6667 0.3333 0.1354; neighbours 6 O at 1.99–2.30 Å
Cr ×3 at 0.3333 0.6667 0.1778; neighbours 6 O at 2.00–2.05 Å
Cr ×3 at 0.0000 0.0000 0.3280; neighbours 6 O at 1.98–2.07 Å, 1 Fe at 2.49 Å
Fe ×3 at 0.6667 0.3333 0.3221; neighbours 6 O at 2.05–2.24 Å, 1 Fe at 2.43 Å
Fe ×3 at 0.0000 0.0000 0.1562; neighbours 6 O at 2.07 Å, 1 Fe at 2.43 Å, 1 Cr at 2.49 Å
O ×9 at 0.0414 0.6762 0.0828; neighbours 2 Cr at 1.98–2.05 Å, 1 Mg at 1.99 Å, 2 Fe at 2.07–2.24 Å
O ×9 at 0.6806 0.6718 0.2425; neighbours 2 Cr at 2.00–2.07 Å, 2 Fe at 2.05–2.07 Å, 1 Mg at 2.30 Å
Volume 109.3 Å³ per formula unit, formation energy −2.052 eV/atom

* * *

# Relaxed crystal structures (±3 kJ/mol per atom)

### Mg14CrFeO16
Space group Pmmm (No. 47), 32 atoms in the conventional cell
Cell: a = 4.200 Å, b = 8.352 Å, c = 8.503 Å
Mg ×1 at 0.5000 0.0000 0.0000; neighbours 6 O at 2.02–2.10 Å
Mg ×1 at 0.5000 0.5000 0.5000; neighbours 6 O at 2.06–2.10 Å
Mg ×2 at 0.0000 0.2495 0.0000; neighbours 6 O at 2.08–2.13 Å
Mg ×2 at 0.0000 0.2508 0.5000; neighbours 6 O at 2.08–2.12 Å
Mg ×2 at 0.0000 0.5000 0.7496; neighbours 6 O at 2.09–2.13 Å
Mg ×2 at 0.0000 0.0000 0.7536; neighbours 6 O at 2.09–2.16 Å
Mg ×4 at 0.5000 0.2495 0.7512; neighbours 6 O at 2.09–2.14 Å
Cr ×1 at 0.5000 0.0000 0.5000; neighbours 6 O at 2.07–2.23 Å
Fe ×1 at 0.5000 0.5000 0.0000; neighbours 6 O at 2.09–2.19 Å
O ×2 at 0.5000 0.5000 0.7428; neighbours 5 Mg at 2.06–2.10 Å, 1 Fe at 2.19 Å
O ×2 at 0.5000 0.0000 0.7624; neighbours 5 Mg at 2.02–2.10 Å, 1 Cr at 2.23 Å
O ×4 at 0.0000 0.2500 0.7498; neighbours 6 Mg at 2.09–2.13 Å
O ×1 at 0.0000 0.5000 0.0000; neighbours 4 Mg at 2.09–2.13 Å, 2 Fe at 2.10 Å
O ×1 at 0.0000 0.0000 0.0000; neighbours 6 Mg at 2.08–2.10 Å
O ×1 at 0.0000 0.5000 0.5000; neighbours 6 Mg at 2.08–2.12 Å
O ×1 at 0.0000 0.0000 0.5000; neighbours 4 Mg at 2.09–2.16 Å, 2 Cr at 2.10 Å
O ×2 at 0.5000 0.2502 0.0000; neighbours 1 Fe at 2.09 Å, 5 Mg at 2.09–2.12 Å
O ×2 at 0.5000 0.2482 0.5000; neighbours 1 Cr at 2.07 Å, 5 Mg at 2.10–2.14 Å
Volume 298.2 Å³ per formula unit, formation energy -9002 kJ/mol

### MgCr4FeO8
Space group F-43m (No. 216), 56 atoms in the conventional cell
Cell: a = 8.335 Å
Mg ×4 at 0.2500 0.7500 0.7500; neighbours 4 O at 1.97 Å
Cr ×16 at 0.3753 0.1247 0.6247; neighbours 6 O at 1.99 Å
Fe ×4 at 0.5000 0.0000 0.0000; neighbours 4 O at 1.98 Å
O ×16 at 0.6137 0.3863 0.8863; neighbours 1 Mg at 1.97 Å, 3 Cr at 1.99 Å
O ×16 at 0.6374 0.3626 0.3626; neighbours 1 Fe at 1.98 Å, 3 Cr at 1.99 Å
Volume 144.8 Å³ per formula unit, formation energy -3216 kJ/mol
Same arrangement of atoms: CuNiCr4Se8, CuFeRh4Se8, CoCuCr4S8, CoNiCr4S8

### MgCr2Fe2O6
Space group P-1 (No. 2), 11 atoms in the conventional cell
Cell: a = 5.068 Å, b = 5.073 Å, c = 5.681 Å, α = 63.95 °, β = 90.00 °, γ = 60.04 °
Mg ×1 at 0.5000 0.0000 0.5000; neighbours 6 O at 2.02 Å
Cr ×2 at 0.3272 0.3452 0.9822; neighbours 6 O at 1.96–2.06 Å
Fe ×2 at 0.1351 0.7289 0.4077; neighbours 6 O at 2.02–2.38 Å
O ×2 at 0.9172 0.7943 0.7556; neighbours 2 Cr at 1.97–2.05 Å, 1 Mg at 2.03 Å, 2 Fe at 2.04–2.33 Å
O ×2 at 0.2885 0.1555 0.7584; neighbours 2 Cr at 1.96–2.05 Å, 1 Mg at 2.02 Å, 2 Fe at 2.02–2.38 Å
O ×2 at 0.5509 0.5323 0.7536; neighbours 2 Cr at 1.97–2.06 Å, 2 Fe at 2.02–2.34 Å, 1 Mg at 2.04 Å
Volume 109.1 Å³ per formula unit, formation energy -2193 kJ/mol

### MgCr2Fe4O10
Space group C2/m (No. 12), 34 atoms in the conventional cell
Cell: a = 9.816 Å, b = 3.746 Å, c = 10.379 Å, β = 97.09 °
Mg ×2 at 0.5000 0.0000 0.5000; neighbours 6 O at 2.02–2.25 Å
Cr ×4 at 0.1574 0.0000 0.7676; neighbours 5 O at 1.84–1.99 Å
Fe ×4 at 0.1443 0.0000 0.0546; neighbours 6 O at 1.90–2.29 Å
Fe ×4 at 0.1736 0.0000 0.3922; neighbours 5 O at 1.90–2.10 Å
O ×4 at 0.2972 0.0000 0.9242; neighbours 3 Fe at 1.96–2.14 Å, 1 Cr at 1.99 Å
O ×4 at 0.3134 0.0000 0.5627; neighbours 3 Fe at 1.93–2.10 Å, 1 Mg at 2.02 Å
O ×4 at 0.0212 0.0000 0.6202; neighbours 1 Fe at 1.90 Å, 1 Cr at 1.90 Å, 2 Mg at 2.25 Å
O ×4 at 0.0309 0.0000 0.8849; neighbours 1 Cr at 1.84 Å, 2 Fe at 1.90–1.96 Å
O ×4 at 0.2817 0.0000 0.2500; neighbours 2 Fe at 1.92–2.29 Å, 2 Cr at 1.98 Å
Volume 189.4 Å³ per formula unit, formation energy -3106 kJ/mol